# Mixtures of solids and their lowest-energy products at 0 K (computed)

As2O3 + MoO3: no products of lower energy found

SnF4 + Rh: no products of lower energy found

USe3 + 2 La → 2 LaSe + USe
Formation energies (eV): USe3 −5.000; La 0.000; LaSe −4.423; USe −2.910.
ΔE = 2×(−4.423) + 1×(−2.910) − 1×(−5.000) − 2×(0.000) ≈ −6.76 ± 0.2 eV